# Crystal structures (calculated, machine-learned potential, ±0.05 eV per atom)

Na4Ca3HfSiS5O24
Space group P1 (No. 1), 114 atoms in the conventional cell
Cell: a = 8.855 Å, b = 8.911 Å, c = 22.281 Å, α = 89.62 °, β = 89.18 °, γ = 61.67 °
Na: neighbours 5 to 8 O at 2.22–3.03 Å
Ca: neighbours 6 to 8 O at 2.16–3.15 Å
Hf: neighbours 6 to 7 O at 1.94–2.28 Å
Si: neighbours 4 O at 1.57–1.69 Å
S: neighbours 4 O at 1.44–1.52 Å
O: neighbours 0 to 1 S at 1.44–1.52 Å, 0 to 2 Ca at 2.16–3.15 Å, 0 to 3 Na at 2.22–3.03 Å, 0 to 1 Si at 1.57–1.69 Å, 0 to 1 Hf at 1.94–2.28 Å
Volume 515.8 Å³ per formula unit, formation energy -92.34 eV per formula unit

---

LuHfF7
Space group P2_1 (No. 4), 18 atoms in the conventional cell
Cell: a = 5.921 Å, b = 5.676 Å, c = 8.081 Å, β = 103.12 °
Lu ×2 at 0.3481 0.8011 0.3131
Hf ×2 at 0.1836 0.7943 0.7738
F ×2 at 0.5334 0.5898 0.5159
F ×2 at 0.0675 0.0559 0.2358
F ×2 at 0.0704 0.5340 0.2454
F ×2 at 0.5663 0.5349 0.2077
F ×2 at 0.2335 0.7998 0.0256
F ×2 at 0.1349 0.7937 0.5218
F ×2 at 0.5994 0.0200 0.2099
Volume 132.2 Å³ per formula unit, formation energy -37.60 eV per formula unit

---

KFeH5S2O10
Space group P1 (No. 1), 19 atoms in the conventional cell
Cell: a = 5.315 Å, b = 5.880 Å, c = 8.046 Å, α = 74.80 °, β = 71.37 °, γ = 88.99 °
K ×1 at 0.5831 0.1051 0.4057
Fe ×1 at 0.0654 0.0306 0.9177
H ×1 at 0.1578 0.0929 0.1985
H ×1 at 0.6690 0.7737 0.1227
H ×1 at 0.3087 0.7141 0.8050
H ×1 at 0.3126 0.3105 0.0324
H ×1 at 0.0323 0.8129 0.6262
S ×1 at 0.6993 0.3757 0.7394
S ×1 at 0.1478 0.6303 0.2533
O ×1 at 0.1754 0.8190 0.7798
O ×1 at 0.5798 0.5065 0.8743
O ×1 at 0.8935 0.5010 0.3663
O ×1 at 0.5164 0.1882 0.7433
O ×1 at 0.7379 0.9364 0.0912
O ×1 at 0.9404 0.8409 0.5332
O ×1 at 0.1623 0.8635 0.3684
O ×1 at 0.9620 0.2893 0.7476
O ×1 at 0.3780 0.5016 0.2752
O ×1 at 0.1544 0.2006 0.0818
Volume 229.4 Å³ per formula unit, formation energy -21.66 eV per formula unit

---

Li4Mn2Cr3Sn3O16
Space group P1 (No. 1), 28 atoms in the conventional cell
Cell: a = 5.936 Å, b = 5.984 Å, c = 9.415 Å, α = 88.93 °, β = 89.90 °, γ = 60.59 °
Li ×1 at 0.6725 0.6709 0.1077
Li ×1 at 0.9850 0.9836 0.0087
Li ×1 at 0.9899 0.9690 0.5028
Li ×1 at 0.3341 0.3454 0.5999
Mn ×1 at 0.6710 0.6685 0.5064
Mn ×1 at 0.3390 0.3405 0.0209
Cr ×1 at 0.8229 0.8427 0.7867
Cr ×1 at 0.6666 0.1584 0.2843
Cr ×1 at 0.1763 0.6499 0.2840
Sn ×1 at 0.8287 0.3495 0.7892
Sn ×1 at 0.3362 0.8448 0.7890
Sn ×1 at 0.1700 0.1598 0.2900
O ×1 at 0.8386 0.3018 0.4015
O ×1 at 0.5151 0.5362 0.6534
O ×1 at 0.6712 0.6753 0.9038
O ×1 at 0.9903 0.0116 0.6882
O ×1 at 0.0014 0.9855 0.1892
O ×1 at 0.3378 0.8163 0.4010
O ×1 at 0.9535 0.5447 0.6565
O ×1 at 0.5160 0.9897 0.6679
O ×1 at 0.1608 0.1721 0.9119
O ×1 at 0.8353 0.8183 0.3923
O ×1 at 0.4809 0.0476 0.1488
O ×1 at 0.0516 0.4785 0.1501
O ×1 at 0.3436 0.3264 0.3936
O ×1 at 0.6641 0.1711 0.9066
O ×1 at 0.4822 0.4724 0.1534
O ×1 at 0.1658 0.6693 0.9043
Volume 291.3 Å³ per formula unit, formation energy -59.37 eV per formula unit

---

Na2Mo2O5
Space group Ima2 (No. 46), 36 atoms in the conventional cell
Cell: a = 15.294 Å, b = 5.503 Å, c = 5.416 Å
Na ×8 at 0.3923 0.4811 0.0069
Mo ×4 at 0.0000 0.0000 0.0095
Mo ×4 at 0.2500 0.6402 0.4856
O ×8 at 0.4888 0.2497 0.7586
O ×8 at 0.3673 0.5629 0.5062
O ×4 at 0.2500 0.5370 0.1280
Volume 113.9 Å³ per formula unit, formation energy -16.83 eV per formula unit

---

Pb7SnN6
Space group Pbcn (No. 60), 56 atoms in the conventional cell
Cell: a = 12.234 Å, b = 7.110 Å, c = 12.828 Å
Sn ×4 at 0.5000 0.8649 0.7500
Pb ×8 at 0.5076 0.7547 0.0173
Pb ×8 at 0.7272 0.8003 0.6216
Pb ×8 at 0.7665 0.5411 0.8598
Pb ×4 at 0.5000 0.4172 0.7500
N ×8 at 0.6195 0.6521 0.7621
N ×8 at 0.6806 0.6953 0.4604
N ×8 at 0.9467 0.4638 0.6078
Volume 279.0 Å³ per formula unit, formation energy 9.06 eV per formula unit

NaPr8Se12
Space group I-42d (No. 122), 84 atoms in the conventional cell
Cell: a = 8.838 Å, c = 26.603 Å
Na ×4 at 0.0000 0.0000 0.0000; neighbours 8 Se at 2.99–3.23 Å
Pr ×16 at 0.7460 0.8703 0.5404; neighbours 8 Se at 2.94–3.21 Å
Pr ×8 at 0.0000 0.5000 0.9164; neighbours 8 Se at 2.96–3.14 Å
Pr ×8 at 0.2500 0.1211 0.8750; neighbours 8 Se at 2.97–3.18 Å
Se ×16 at 0.6744 0.9224 0.9839; neighbours 5 Pr at 2.96–3.14 Å, 1 Na at 2.99 Å
Se ×16 at 0.0741 0.8210 0.8972; neighbours 5 Pr at 2.94–3.16 Å, 1 Na at 3.23 Å
Se ×16 at 0.3254 0.4265 0.9331; neighbours 6 Pr at 2.98–3.21 Å
Volume 519.5 Å³ per formula unit, formation energy -45.96 eV per formula unit

La2RuCu
Space group Fm-3m (No. 225), 16 atoms in the conventional cell
Cell: a = 7.163 Å
La ×8 at 0.2500 0.2500 0.7500; neighbours 4 Ru at 3.10 Å, 4 Cu at 3.10 Å, 18 La at 3.58–5.07 Å
Cu ×4 at 0.0000 0.0000 0.0000; neighbours 8 La at 3.10 Å
Ru ×4 at 0.5000 0.5000 0.5000; neighbours 8 La at 3.10 Å
Volume 91.9 Å³ per formula unit, formation energy -0.45 eV per formula unit

Ca7ZrN6
Space group Ibam (No. 72), 56 atoms in the conventional cell
Cell: a = 6.378 Å, b = 11.765 Å, c = 12.900 Å
Ca ×8 at 0.7185 0.4564 0.5000; neighbours 4 N at 2.41–2.55 Å
Ca ×16 at 0.3884 0.7730 0.6226; neighbours 5 N at 2.36–3.04 Å
Ca ×4 at 0.0000 0.0000 0.7500; neighbours 4 N at 2.52 Å
Zr ×4 at 0.5000 0.0000 0.7500; neighbours 4 N at 2.07 Å
N ×16 at 0.3003 0.8905 0.8276; neighbours 1 Zr at 2.07 Å, 5 Ca at 2.36–3.04 Å
N ×8 at 0.1226 0.8440 0.5000; neighbours 6 Ca at 2.43–2.57 Å
Volume 242.0 Å³ per formula unit, formation energy -14.15 eV per formula unit

ZnS
Space group P1 (No. 1), 100 atoms in the conventional cell
Cell: a = 12.023 Å, b = 13.122 Å, c = 13.379 Å, α = 85.06 °, β = 88.53 °, γ = 87.25 °
Zn: neighbours 1 to 4 S at 2.22–2.69 Å, 0 to 2 Zn at 2.39–2.48 Å
S: neighbours 0 to 4 Zn at 2.22–2.69 Å, 0 to 2 S at 2.06–2.11 Å
Volume 42.0 Å³ per formula unit, formation energy -1.17 eV per formula unit

ErH3S3O12
Space group P2_1/c (No. 14), 76 atoms in the conventional cell
Cell: a = 5.197 Å, b = 13.502 Å, c = 13.082 Å, β = 111.21 °
Er ×4 at 0.7489 0.6956 0.9804; neighbours 8 O at 2.25–2.52 Å
H ×4 at 0.7157 0.3486 0.7809; neighbours 1 O at 0.99 Å
H ×4 at 0.1263 0.9235 0.1901; neighbours 1 O at 0.98 Å
H ×4 at 0.4789 0.5031 0.6144; neighbours 1 O at 0.99 Å
S ×4 at 0.3861 0.9408 0.6107; neighbours 4 O at 1.44–1.54 Å
S ×4 at 0.2828 0.6228 0.5092; neighbours 4 O at 1.43–1.57 Å
S ×4 at 0.0403 0.7980 0.2707; neighbours 4 O at 1.44–1.54 Å
O ×4 at 0.5093 0.6935 0.5473; neighbours 1 S at 1.46 Å, 1 Er at 2.31 Å
O ×4 at 0.3710 0.0847 0.4137; neighbours 1 S at 1.45 Å, 1 Er at 2.28 Å
O ×4 at 0.1748 0.2852 0.1855; neighbours 1 S at 1.44 Å, 1 Er at 2.36 Å
O ×4 at 0.3152 0.7883 0.3532; neighbours 1 S at 1.45 Å, 1 Er at 2.28 Å
O ×4 at 0.8590 0.3937 0.9663; neighbours 1 S at 1.45 Å, 1 Er at 2.25 Å
O ×4 at 0.9809 0.1668 0.0029; neighbours 1 S at 1.45 Å, 1 Er at 2.29 Å
O ×4 at 0.2780 0.5664 0.4155; neighbours 1 S at 1.43 Å
O ×4 at 0.5694 0.3976 0.7748; neighbours 1 H at 0.99 Å, 1 S at 1.54 Å
O ×4 at 0.6735 0.0497 0.8927; neighbours 1 H at 0.99 Å, 1 S at 1.57 Å
O ×4 at 0.0163 0.7314 0.1800; neighbours 1 S at 1.46 Å, 1 Er at 2.52 Å
O ×4 at 0.6390 0.5460 0.8789; neighbours 1 S at 1.44 Å, 1 Er at 2.37 Å
O ×4 at 0.0008 0.9056 0.2282; neighbours 1 H at 0.98 Å, 1 S at 1.54 Å
Volume 214.0 Å³ per formula unit, formation energy -34.45 eV per formula unit

Mg2TiMo3S8
Space group R3m (No. 160), 42 atoms in the conventional cell
Cell: a = 7.021 Å, c = 17.801 Å
Mg ×3 at 0.6667 0.3333 0.1883; neighbours 4 S at 2.33–2.40 Å
Mg ×3 at 0.0000 0.0000 0.0895; neighbours 4 S at 2.33–2.62 Å
Ti ×3 at 0.3333 0.6667 0.2018; neighbours 6 S at 2.37–2.60 Å
Mo ×9 at 0.1383 0.2765 0.3295; neighbours 6 S at 2.36–2.61 Å
S ×3 at 0.6667 0.3333 0.0574; neighbours 1 Mg at 2.33 Å, 3 Mo at 2.61 Å
S ×9 at 0.1916 0.3832 0.0922; neighbours 1 Mg at 2.33 Å, 2 Mo at 2.41 Å, 1 Ti at 2.60 Å
S ×9 at 0.5045 0.4955 0.2651; neighbours 1 Ti at 2.37 Å, 1 Mg at 2.40 Å, 2 Mo at 2.52 Å
S ×3 at 0.0000 0.0000 0.2364; neighbours 3 Mo at 2.36 Å, 1 Mg at 2.62 Å
Volume 253.3 Å³ per formula unit, formation energy -15.33 eV per formula unit